Lowest-energy products of mixtures of solids, 0 K (calculated, machine-learned potential)

LaCl3 + Bi: no products of lower energy found

Rb2S + PtS → Rb2PtS2
Formation energies (kJ/mol): Rb2S -351; PtS -79; Rb2PtS2 -505.
ΔE = 1×(-505) − 1×(-351) − 1×(-79) = -75 ± 11 kJ/mol

Tc2O7 + Y2O3: no products of lower energy found

5 CeO2 + Ta → Ce2O3 + Ce3TaO7
Formation energies (kJ/mol): CeO2 -1103.4; Ta 0.0; Ce2O3 -1810.0; Ce3TaO7 -3916.0.
ΔE = 1×(-1810.0) + 1×(-3916.0) − 5×(-1103.4) − 1×(0.0) ≈ -209 ± 30 kJ/mol

Yb2Se3 + USe3: no products of lower energy found

PCl5 + CuCl2: no products of lower energy found

* * *

CdBr2 + Ru: no products of lower energy found
CrI3 + AsI3: no products of lower energy found

* * *

3 CuO + 2 Cr = 3 Cu + Cr2O3   -668 ± 15 kJ/mol
TbI3 + SnI4: no products of lower energy found
LiCl + OsCl4: no products of lower energy found